Lowest-energy products of mixtures of solids, 0 K (calculated, from a machine-learned potential)

P2Se5 + 2 CaSe = Se + 2 CaPSe3   -24 ± 10 kcal/mol
MoTe2 + Ag: no products of lower energy found